Crystal structure (computed, machine-learned potential, ±0.03 eV per atom)

Co2MnV3P6O24
Space group R3 (No. 146), 108 atoms in the conventional cell
Cell: a = 8.510 Å, c = 20.262 Å
Mn ×3; neighbours 6 O at 2.00–2.17 Å
V ×3; neighbours 6 O at 1.83–1.95 Å
V ×3; neighbours 6 O at 1.86–1.99 Å
V ×3; neighbours 6 O at 1.85–2.02 Å
Co ×3; neighbours 6 O at 2.11–2.12 Å
Co ×3; neighbours 6 O at 2.15–2.18 Å
P ×9; neighbours 4 O at 1.48–1.55 Å
P ×9; neighbours 4 O at 1.51–1.55 Å
O ×9; neighbours 1 P at 1.55 Å, 1 V at 1.85 Å
O ×9; neighbours 1 P at 1.55 Å, 1 V at 1.99 Å, 1 Co at 2.12 Å
O ×9; neighbours 1 P at 1.48 Å, 1 Mn at 2.00 Å
O ×9; neighbours 1 P at 1.55 Å, 1 V at 1.95 Å, 1 Co at 2.18 Å
O ×9; neighbours 1 P at 1.54 Å, 1 V at 1.86 Å
O ×9; neighbours 1 P at 1.51 Å, 1 Co at 2.11 Å, 1 Mn at 2.17 Å
O ×9; neighbours 1 P at 1.55 Å, 1 V at 2.02 Å, 1 Co at 2.15 Å
O ×9; neighbours 1 P at 1.53 Å, 1 V at 1.83 Å
Volume 423.6 Å³ per formula unit, formation energy -84.79 eV per formula unit